# Median bond lengths in relaxed crystals (calculated, from a machine-learned potential)

Ni–F: neighbours 4; average length, median 1.85 Å; average length, middle 80% 1.71–2.05 Å; crystals 4; example NiFe3F6. Ni–F: neighbours 6; average length, median 1.99 Å; average length, middle 80% 1.88–2.01 Å; crystals 184; example Ag2NiInF7.

# G2NaNiF6 in I4/mmm (No. 139): G = K, Rb and Cs (±3 kJ/mol per atom)

- K2NaNiF6: a 5.664 Å, c 8.340 Å, G–F distance 2.83 Å, formation energy -2548 kJ/mol
- Rb2NaNiF6: a 5.791 Å, c 8.476 Å, G–F distance 2.90 Å, formation energy -2548 kJ/mol
- Cs2NaNiF6: a 6.047 Å, c 8.653 Å, G–F distance 3.03 Å, formation energy -2529 kJ/mol

# Median bond lengths in relaxed crystals

| bond | neighbours | average length, median (Å) | average length, middle 80% (Å) | crystals | example |
| --- | --- | --- | --- | --- | --- |
| Ni–F | 6 | 1.99 | 1.88–2.01 | 184 | Ni2Hg2OF6 |
| Pd–F | 6 | 2.08 | 1.90–2.17 | 71 | Rb2TlPdF6 |
| Pt–F | 6 | 1.93 | 1.88–1.93 | 35 | DyPtF7 |

# Relaxed crystal structures (±0.05 eV/atom)

### NiF4
Space group I4/mcm (No. 140), 20 atoms in the conventional cell
Cell: a = 5.466 Å, c = 9.724 Å
Ni ×4 at 0.0000 0.5000 0.5000
F ×16 at 0.3417 0.8417 0.1224
Volume 72.6 Å³ per formula unit, formation energy -1.021 eV/atom
Same arrangement of atoms: CoF4

### Na3YSi3O9
Space group P2_12_12_1 (No. 19), 256 atoms in the conventional cell
Cell: a = 14.983 Å, b = 15.095 Å, c = 15.146 Å
Na: neighbours 4 to 7 O at 2.25–3.03 Å
Y: neighbours 6 O at 2.21–2.30 Å
Si: neighbours 4 O at 1.58–1.67 Å
O: neighbours 1 to 2 Si at 1.58–1.67 Å, 0 to 1 Y at 2.21–2.30 Å, 1 to 3 Na at 2.25–3.03 Å
Volume 214.1 Å³ per formula unit, formation energy -3.081 eV/atom

### Sm2Mn2Fe13Ga2C
Space group C2/m (No. 12), 40 atoms in the conventional cell
Cell: a = 9.756 Å, b = 8.593 Å, c = 6.510 Å, β = 99.11 °
Sm ×4 at 0.8443 0.5000 0.1483
Mn ×4 at 0.7500 0.7500 0.5000
Ga ×4 at 0.6028 0.5000 0.3976
Fe ×4 at 0.1541 0.5000 0.3477
Fe ×8 at 0.9076 0.2482 0.8439
Fe ×4 at 0.0000 0.2839 0.5000
Fe ×8 at 0.6498 0.3517 0.8004
Fe ×2 at 0.0000 0.0000 0.0000
C ×2 at 0.0000 0.5000 0.5000
Volume 269.5 Å³ per formula unit, formation energy -0.024 eV/atom

# Reactions of solids, 0 K

NiF2 + MgF2 -> MgNiF4   0 ± 1 kcal/mol
3 MoO3 + Eu2O3 -> Eu2Mo3O12   -51 ± 7 kcal/mol
CoS + Cs2S -> Cs2CoS2   -17 ± 3 kcal/mol

# Mixtures of solids and their lowest-energy products at 0 K

NiF2 + Cd -> Ni + CdF2
Formation energies (kJ/mol): NiF2 -660; Cd 0; Ni 0; CdF2 -705.
ΔE = 1×(0) + 1×(-705) − 1×(-660) − 1×(0) = -45 ± 8 kJ/mol

CeCl3 + PdCl2: no products of lower energy found

# Relaxed crystal structures (±0.03 eV/atom)

### Li4NiFe3O8
Space group C2/m (No. 12), 32 atoms in the conventional cell
Cell: a = 10.168 Å, b = 5.774 Å, c = 5.822 Å, β = 124.70 °
Li ×2; neighbours 6 O at 2.05–2.18 Å
Li ×2; neighbours 6 O at 2.09–2.17 Å
Li ×4; neighbours 6 O at 2.09–2.15 Å
Fe ×2; neighbours 6 O at 2.01 Å
Fe ×4; neighbours 6 O at 1.99–2.04 Å
Ni ×2; neighbours 6 O at 1.92–2.13 Å
O ×8; neighbours 1 Ni at 1.92 Å, 2 Fe at 2.02–2.04 Å, 3 Li at 2.09–2.18 Å
O ×4; neighbours 3 Fe at 2.01 Å, 3 Li at 2.09–2.17 Å
O ×4; neighbours 2 Fe at 1.99 Å, 3 Li at 2.05–2.11 Å, 1 Ni at 2.13 Å
Volume 140.5 Å³ per formula unit, formation energy -1.850 eV/atom

### Li4Ni3FeP4O16
Space group Pm (No. 6), 28 atoms in the conventional cell
Cell: a = 4.654 Å, b = 5.860 Å, c = 10.045 Å, β = 90.09 °
Li ×2; neighbours 6 O at 2.06–2.13 Å
Li ×2; neighbours 6 O at 2.06–2.15 Å
Fe ×1; neighbours 6 O at 2.04–2.20 Å
Ni ×1; neighbours 6 O at 2.05–2.12 Å
Ni ×1; neighbours 6 O at 2.03–2.14 Å
Ni ×1; neighbours 6 O at 2.02–2.13 Å
P ×1; neighbours 4 O at 1.52–1.56 Å
P ×1; neighbours 4 O at 1.52–1.55 Å
P ×1; neighbours 4 O at 1.52–1.56 Å
P ×1; neighbours 4 O at 1.52–1.55 Å
O ×1; neighbours 1 P at 1.53 Å, 2 Li at 2.06 Å, 1 Fe at 2.09 Å
O ×2; neighbours 1 P at 1.56 Å, 2 Ni at 2.05–2.13 Å, 1 Li at 2.11 Å
O ×1; neighbours 1 P at 1.52 Å, 1 Ni at 2.10 Å, 2 Li at 2.15 Å
O ×1; neighbours 1 P at 1.52 Å, 1 Ni at 2.08 Å, 2 Li at 2.13 Å
O ×2; neighbours 1 P at 1.55 Å, 1 Ni at 2.05 Å, 1 Li at 2.11 Å, 1 Fe at 2.20 Å
O ×1; neighbours 1 P at 1.54 Å, 1 Ni at 2.02 Å, 2 Li at 2.06 Å
O ×1; neighbours 1 P at 1.54 Å, 1 Ni at 2.03 Å, 2 Li at 2.08 Å
O ×2; neighbours 1 P at 1.56 Å, 2 Ni at 2.05–2.12 Å, 1 Li at 2.11 Å
O ×1; neighbours 1 P at 1.52 Å, 2 Li at 2.11 Å, 1 Fe at 2.15 Å
O ×1; neighbours 1 P at 1.52 Å, 1 Ni at 2.09 Å, 2 Li at 2.14 Å
O ×2; neighbours 1 P at 1.55 Å, 1 Fe at 2.04 Å, 1 Ni at 2.14 Å, 1 Li at 2.14 Å
O ×1; neighbours 1 P at 1.53 Å, 1 Ni at 2.05 Å, 2 Li at 2.07 Å
Volume 273.9 Å³ per formula unit, formation energy -2.323 eV/atom

### Li4NiFe3P4O16
Space group Pm (No. 6), 28 atoms in the conventional cell
Cell: a = 4.657 Å, b = 5.932 Å, c = 10.174 Å, β = 90.10 °
Li ×2; neighbours 6 O at 2.06–2.17 Å
Li ×2; neighbours 6 O at 2.06–2.15 Å
Fe ×1; neighbours 6 O at 2.05–2.22 Å
Fe ×1; neighbours 6 O at 2.05–2.21 Å
Fe ×1; neighbours 6 O at 2.05–2.23 Å
Ni ×1; neighbours 6 O at 2.03–2.15 Å
P ×1; neighbours 4 O at 1.52–1.55 Å
P ×1; neighbours 4 O at 1.52–1.55 Å
P ×1; neighbours 4 O at 1.52–1.55 Å
P ×1; neighbours 4 O at 1.52–1.55 Å
O ×1; neighbours 1 P at 1.54 Å, 2 Li at 2.06 Å, 1 Fe at 2.08 Å
O ×2; neighbours 1 P at 1.55 Å, 1 Ni at 2.06 Å, 1 Li at 2.12 Å, 1 Fe at 2.21 Å
O ×1; neighbours 1 P at 1.52 Å, 2 Li at 2.14 Å, 1 Fe at 2.17 Å
O ×1; neighbours 1 P at 1.52 Å, 1 Ni at 2.10 Å, 2 Li at 2.17 Å
O ×2; neighbours 1 P at 1.55 Å, 2 Fe at 2.05–2.23 Å, 1 Li at 2.16 Å
O ×1; neighbours 1 P at 1.54 Å, 2 Li at 2.06 Å, 1 Fe at 2.10 Å
O ×1; neighbours 1 P at 1.53 Å, 2 Li at 2.08 Å, 1 Fe at 2.10 Å
O ×2; neighbours 1 P at 1.55 Å, 1 Fe at 2.05 Å, 1 Ni at 2.15 Å, 1 Li at 2.15 Å
O ×1; neighbours 1 P at 1.52 Å, 2 Li at 2.14 Å, 1 Fe at 2.18 Å
O ×1; neighbours 1 P at 1.52 Å, 2 Li at 2.13 Å, 1 Fe at 2.16 Å
O ×2; neighbours 1 P at 1.55 Å, 2 Fe at 2.05–2.22 Å, 1 Li at 2.15 Å
O ×1; neighbours 1 P at 1.54 Å, 1 Ni at 2.03 Å, 2 Li at 2.08 Å
Volume 281.1 Å³ per formula unit, formation energy -2.362 eV/atom

# Crystal structures of Mg14NiFeO16 (±7 meV/atom)

A) Pmmm, 294.5 Å³ per formula unit, relative energy 0 meV/atom
   Mg: 6 O at 2.06–2.12 Å
   Fe: 6 O at 2.09–2.13 Å
   Ni: 6 O at 2.07–2.11 Å
   O: 4 to 6 Mg at 2.06–2.12 Å, 0 to 2 Fe at 2.09–2.13 Å, 0 to 2 Ni at 2.07–2.11 Å

B) P4/mmm, 294.6 Å³ per formula unit, relative energy 1 meV/atom
   Mg: 6 O at 2.06–2.11 Å
   Fe: 6 O at 2.09–2.13 Å
   Ni: 6 O at 2.09 Å
   O: 4 to 6 Mg at 2.06–2.11 Å, 0 to 2 Fe at 2.09–2.13 Å, 0 to 2 Ni at 2.09 Å

# Crystal structures of MgNi2Fe2O6 (±7 kJ/mol)

a) R-3, 107.3 Å³ per formula unit, energy above the lowest 37.8 kJ/mol; a = 5.032 Å, c = 14.681 Å
   Mg (0.667, 0.333, 0.333): 6 O at 2.02 Å
   Fe (0.333, 0.667, 0.492): 6 O at 1.96–2.11 Å
   Ni (0.000, 0.000, 0.645): 6 O at 2.02–2.23 Å
   O (0.360, 0.359, 0.584): 2 Fe at 1.96–2.11 Å, 2 Ni at 2.02–2.23 Å, 1 Mg at 2.02 Å

b) R-3, 107.1 Å³ per formula unit, energy above the lowest 15.9 kJ/mol; a = 5.043 Å, c = 14.582 Å
   Mg (0.333, 0.667, 0.167): 6 O at 2.02 Å
   Fe (0.000, 0.000, 0.140): 6 O at 1.92–2.21 Å
   Ni (0.000, 0.000, 0.329): 6 O at 2.02–2.15 Å
   O (0.992, 0.645, 0.089): 2 Fe at 1.92–2.21 Å, 2 Ni at 2.02–2.15 Å, 1 Mg at 2.02 Å

c) R3, 107.4 Å³ per formula unit, energy above the lowest 0.0 kJ/mol; a = 5.058 Å, c = 14.545 Å
   Mg (0.667, 0.333, 0.034): 6 O at 1.99–2.26 Å
   Fe (0.000, 0.000, 0.169): 6 O at 1.96–2.12 Å
   Fe (0.667, 0.333, 0.314): 6 O at 1.93–2.21 Å
   Ni (0.333, 0.667, 0.010): 6 O at 2.02–2.04 Å
   Ni (0.333, 0.667, 0.179): 6 O at 2.03–2.13 Å
   O (0.022, 0.702, 0.088): 2 Fe at 1.96–2.21 Å, 1 Mg at 1.99 Å, 2 Ni at 2.02–2.13 Å
   O (0.318, 0.984, 0.260): 2 Fe at 1.93–2.12 Å, 2 Ni at 2.03 Å, 1 Mg at 2.26 Å

# Ni2Fe3TP6O24 in R3 (No. 146): T = V, Cr, Co and Cu (±0.7 kcal/mol per atom)

compound       a (Å)  c (Å)   volume per formula unit (Å³)  T–O distance (Å)  formation energy (kcal/mol)
Ni2Fe3VP6O24   8.480  20.184  419.0                         1.76              −1818
Ni2Fe3CrP6O24  8.461  20.183  417.2                         1.80              −1756
Ni2Fe3CoP6O24  8.427  20.173  413.5                         1.83              −1655
Ni2Fe3CuP6O24  8.411  20.150  411.6                         1.89              −1596